## Relaxed crystal structures (computed, ±0.05 eV per atom)

SmYFe6
Space group R3m (No. 160), 72 atoms in the conventional cell
Cell: a = 5.137 Å, c = 49.183 Å
Sm ×3 at 0.3333 0.6667 0.0957; neighbours 12 Fe at 2.99–3.12 Å, 3 Sm at 3.20 Å, 1 Y at 3.50 Å
Sm ×3 at 0.6667 0.3333 0.2624; neighbours 12 Fe at 2.97–3.10 Å, 4 Y at 3.21–3.49 Å
Sm ×3 at 0.0000 0.0000 0.0711; neighbours 12 Fe at 2.99–3.12 Å, 3 Sm at 3.20 Å, 1 Y at 3.50 Å
Y ×3 at 0.3333 0.6667 0.2376; neighbours 12 Fe at 2.97–3.10 Å, 3 Sm at 3.21 Å, 1 Y at 3.47 Å
Y ×3 at 0.6667 0.3333 0.3333; neighbours 18 Fe at 2.97–3.25 Å, 2 Sm at 3.49 Å
Y ×3 at 0.3333 0.6667 0.1670; neighbours 18 Fe at 2.97–3.24 Å, 1 Y at 3.47 Å, 1 Sm at 3.50 Å
Fe ×9 at 0.8322 0.6643 0.1267; neighbours 7 Fe at 2.47–2.59 Å, 3 Sm at 2.99–3.12 Å, 2 Y at 3.24 Å
Fe ×9 at 0.1657 0.3315 0.2929; neighbours 7 Fe at 2.47–2.58 Å, 2 Sm at 2.97 Å, 3 Y at 3.10–3.25 Å
Fe ×9 at 0.5012 0.0024 0.0401; neighbours 7 Fe at 2.47–2.59 Å, 3 Sm at 2.99–3.12 Å, 2 Y at 3.24 Å
Fe ×9 at 0.8342 0.6683 0.2071; neighbours 7 Fe at 2.46–2.58 Å, 4 Y at 2.97–3.24 Å, 1 Sm at 3.10 Å
Fe ×3 at 0.3333 0.6667 0.0002; neighbours 9 Fe at 2.47–2.97 Å, 3 Y at 2.97 Å
Fe ×3 at 0.6667 0.3333 0.1672; neighbours 9 Fe at 2.46–2.97 Å, 3 Y at 2.97 Å
Fe ×3 at 0.0000 0.0000 0.1666; neighbours 9 Fe at 2.47–2.97 Å, 3 Y at 2.97 Å
Fe ×3 at 0.3333 0.6667 0.3329; neighbours 9 Fe at 2.47–2.97 Å, 3 Y at 2.97 Å
Fe ×3 at 0.6667 0.3333 0.0834; neighbours 6 Fe at 2.59 Å, 6 Sm at 3.03 Å
Fe ×3 at 0.0000 0.0000 0.2498; neighbours 6 Fe at 2.57 Å, 3 Y at 3.03 Å, 3 Sm at 3.03 Å
Volume 124.9 Å³ per formula unit, formation energy -0.20 eV per formula unit

---

SmYFe17
Space group R3m (No. 160), 57 atoms in the conventional cell
Cell: a = 8.509 Å, c = 12.418 Å
Sm ×3 at 0.3333 0.6667 0.0076; neighbours 19 Fe at 3.03–3.28 Å, 1 Y at 3.96 Å
Y ×3 at 0.3333 0.6667 0.3267; neighbours 19 Fe at 3.02–3.26 Å, 1 Sm at 3.96 Å
Fe ×9 at 0.4997 0.9994 0.4997; neighbours 10 Fe at 2.43–2.61 Å, 1 Y at 3.26 Å, 1 Sm at 3.28 Å
Fe ×18 at 0.9595 0.3336 0.3333; neighbours 11 Fe at 2.43–3.53 Å, 1 Y at 3.02 Å, 1 Sm at 3.03 Å
Fe ×3 at 0.3333 0.6667 0.7627; neighbours 13 Fe at 2.39–2.76 Å, 1 Sm at 3.04 Å
Fe ×3 at 0.3333 0.6667 0.5702; neighbours 13 Fe at 2.39–2.76 Å, 1 Y at 3.02 Å
Fe ×9 at 0.5005 0.0010 0.1559; neighbours 9 Fe at 2.45–2.65 Å, 1 Sm at 3.08 Å, 2 Y at 3.17–3.25 Å
Fe ×9 at 0.1663 0.3326 0.1778; neighbours 9 Fe at 2.46–2.65 Å, 1 Y at 3.08 Å, 2 Sm at 3.18–3.24 Å
Volume 259.5 Å³ per formula unit, formation energy 0.30 eV per formula unit


## Relaxed crystal structures (±6 kJ/mol per atom)

### FeSn
Space group P6/mmm (No. 191), 6 atoms in the conventional cell
Cell: a = 5.260 Å, c = 4.435 Å
Fe ×3 at 0.0000 0.5000 0.0000; neighbours 6 Sn at 2.63–2.69 Å, 4 Fe at 2.63 Å
Sn ×1 at 0.0000 0.0000 0.0000; neighbours 6 Fe at 2.63 Å
Sn ×2 at 0.6667 0.3333 0.5000; neighbours 6 Fe at 2.69 Å, 3 Sn at 3.04 Å
Volume 35.4 Å³ per formula unit, formation energy -3 kJ/mol

---

### Fe3Sn
Space group Pm-3m (No. 221), 4 atoms in the conventional cell
Cell: a = 3.803 Å
Fe ×3 at 0.5000 0.0000 0.0000; neighbours 4 Sn at 2.69 Å, 8 Fe at 2.69 Å
Sn ×1 at 0.5000 0.5000 0.5000; neighbours 12 Fe at 2.69 Å
Volume 55.0 Å³ per formula unit, formation energy 20 kJ/mol

---

### Fe3Sn
Space group P6_3/mmc (No. 194), 8 atoms in the conventional cell
Cell: a = 5.420 Å, c = 4.333 Å
Fe ×6 at 0.1537 0.3073 0.2500; neighbours 8 Fe at 2.50–2.92 Å, 4 Sn at 2.71–2.75 Å
Sn ×2 at 0.6667 0.3333 0.2500; neighbours 12 Fe at 2.71–2.75 Å
Volume 55.1 Å³ per formula unit, formation energy 11 kJ/mol

---

### FeSn3
Space group P-1 (No. 2), 8 atoms in the conventional cell
Cell: a = 3.328 Å, b = 6.354 Å, c = 8.081 Å, α = 97.63 °, β = 91.34 °, γ = 94.24 °
Fe ×2 at 0.2793 0.6188 0.2590; neighbours 8 Sn at 2.64–2.86 Å, 2 Fe at 3.33 Å
Sn ×2 at 0.8208 0.9331 0.2222; neighbours 2 Fe at 2.64 Å, 7 Sn at 2.97–3.33 Å
Sn ×2 at 0.7334 0.3407 0.0888; neighbours 3 Fe at 2.66–2.86 Å, 7 Sn at 2.97–3.33 Å
Sn ×2 at 0.7862 0.7008 0.5314; neighbours 3 Fe at 2.71–2.81 Å, 6 Sn at 3.00–3.33 Å
Volume 84.4 Å³ per formula unit, formation energy 46 kJ/mol

---

### TbFe6Sn6
Space group Cmcm (No. 63), 52 atoms in the conventional cell
Cell: a = 8.892 Å, b = 18.621 Å, c = 5.399 Å
Tb ×4 at 0.0000 0.1280 0.7500; neighbours 8 Sn at 3.00–3.16 Å, 12 Fe at 3.45–3.51 Å
Fe ×8 at 0.7500 0.2500 0.0000; neighbours 4 Fe at 2.69 Å, 6 Sn at 2.70–2.81 Å, 2 Tb at 3.45 Å
Fe ×8 at 0.7530 0.0000 0.0000; neighbours 4 Fe at 2.69 Å, 6 Sn at 2.69–2.80 Å, 2 Tb at 3.51 Å
Fe ×8 at 0.7524 0.1249 0.2500; neighbours 4 Fe at 2.69 Å, 6 Sn at 2.69–2.82 Å, 2 Tb at 3.48 Å
Sn ×4 at 0.0000 0.0418 0.2500; neighbours 6 Fe at 2.69 Å, 3 Sn at 3.12–3.14 Å, 3 Tb at 3.14–3.16 Å
Sn ×4 at 0.5000 0.0404 0.2500; neighbours 6 Fe at 2.73 Å, 9 Sn at 3.06–3.44 Å
Sn ×4 at 0.0000 0.2102 0.2500; neighbours 6 Fe at 2.70 Å, 2 Tb at 3.10 Å, 5 Sn at 3.13–3.40 Å
Sn ×4 at 0.5000 0.2050 0.2500; neighbours 6 Fe at 2.69–2.73 Å, 7 Sn at 3.06–3.41 Å, 1 Tb at 3.11 Å
Sn ×8 at 0.6624 0.1244 0.7500; neighbours 6 Fe at 2.80–2.82 Å, 7 Sn at 2.89–3.44 Å, 1 Tb at 3.00 Å
Volume 223.5 Å³ per formula unit, formation energy -216 kJ/mol

---

### Th4Fe13Sn5
Space group P4/mbm (No. 127), 44 atoms in the conventional cell
Cell: a = 8.200 Å, c = 11.950 Å
Th ×4 at 0.6577 0.1577 0.5000; neighbours 8 Sn at 3.09–3.29 Å, 9 Th at 3.66–4.53 Å, 2 Fe at 3.82 Å
Th ×4 at 0.5000 0.5000 0.7776; neighbours 12 Fe at 3.20–3.32 Å, 5 Sn at 3.32–3.35 Å, 4 Th at 4.53 Å
Fe ×8 at 0.1768 0.6768 0.8927; neighbours 9 Fe at 2.42–2.65 Å, 1 Sn at 2.56 Å, 2 Th at 3.32 Å
Fe ×8 at 0.6226 0.1226 0.8181; neighbours 7 Fe at 2.49–2.84 Å, 3 Sn at 2.75–3.16 Å, 3 Th at 3.29–3.82 Å
Fe ×8 at 0.7057 0.5668 0.0000; neighbours 11 Fe at 2.47–3.55 Å, 2 Th at 3.20 Å
Fe ×2 at 0.0000 0.5000 0.0000; neighbours 12 Fe at 2.42–2.60 Å
Sn ×8 at 0.1451 0.6451 0.6804; neighbours 4 Fe at 2.56–3.16 Å, 5 Th at 3.14–3.35 Å, 1 Sn at 3.37 Å
Sn ×2 at 0.5000 0.5000 0.5000; neighbours 6 Th at 3.09–3.32 Å
Volume 401.7 Å³ per formula unit, formation energy -558 kJ/mol